## Relaxed crystal structure (calculated, from a machine-learned potential, ±3 kJ/mol per atom)

### CaSnS3
Space group Pnma (No. 62), 20 atoms in the conventional cell
Cell: a = 6.448 Å, b = 6.804 Å, c = 10.164 Å
Ca ×4 at 0.7560 0.7500 0.4030; neighbours 9 S at 2.79–3.57 Å
Sn ×4 at 0.1289 0.7500 0.7462; neighbours 6 S at 2.49–2.60 Å
S ×4 at 0.8977 0.7500 0.9429; neighbours 2 Sn at 2.49–2.59 Å, 3 Ca at 2.79–3.57 Å
S ×8 at 0.8879 0.0021 0.6553; neighbours 2 Sn at 2.49–2.60 Å, 3 Ca at 2.91–3.20 Å
Volume 111.5 Å³ per formula unit, formation energy -521 kJ/mol